Crystal structure (computed, from a machine-learned potential, ±0.04 eV/atom)

### Rb3NpO9
Space group P-1 (No. 2), 26 atoms in the conventional cell
Cell: a = 7.371 Å, b = 7.642 Å, c = 8.702 Å, α = 88.41 °, β = 85.96 °, γ = 87.71 °
Rb ×2 at 0.4252 0.2388 0.3796; neighbours 10 O at 2.79–3.64 Å
Rb ×2 at 0.7918 0.5940 0.1069; neighbours 8 O at 2.83–3.67 Å
Rb ×2 at 0.0312 0.9718 0.7527; neighbours 10 O at 2.87–3.62 Å
Np ×1 at 0.5000 0.0000 0.0000; neighbours 6 O at 1.87–2.46 Å
Np ×1 at 0.0000 0.5000 0.5000; neighbours 8 O at 1.87–3.15 Å
O ×2 at 0.6959 0.3893 0.5575; neighbours 1 O at 1.39 Å, 1 Np at 2.44 Å, 2 Rb at 2.90–3.00 Å
O ×2 at 0.2578 0.9019 0.4607; neighbours 1 O at 1.31 Å, 4 Rb at 2.95–3.03 Å
O ×2 at 0.1534 0.7545 0.0210; neighbours 1 O at 1.33 Å, 4 Rb at 2.92–3.12 Å
O ×2 at 0.6902 0.8664 0.9003; neighbours 1 Np at 1.88 Å, 3 Rb at 2.79–2.88 Å
O ×2 at 0.1200 0.3073 0.5928; neighbours 1 Np at 1.88 Å, 3 Rb at 2.85–2.96 Å
O ×2 at 0.3329 0.7271 0.9986; neighbours 1 O at 1.33 Å, 1 Np at 2.46 Å, 4 Rb at 2.85–3.67 Å
O ×2 at 0.2842 0.7719 0.3659; neighbours 2 O at 1.31–1.39 Å, 1 Np at 3.15 Å, 2 Rb at 3.18 Å
O ×2 at 0.4024 0.0545 0.8113; neighbours 1 Np at 1.87 Å, 3 Rb at 2.92–3.07 Å
O ×2 at 0.9803 0.6120 0.6889; neighbours 1 Np at 1.87 Å, 3 Rb at 2.87–3.24 Å
Volume 244.2 Å³ per formula unit, formation energy -1.593 eV/atom